# Crystal structures (calculated, ±0.05 eV per atom)

Y2Rh3Sn5
Space group Cmc2_1 (No. 36), 40 atoms in the conventional cell
Cell: a = 4.387 Å, b = 26.008 Å, c = 7.131 Å
Y ×4 at 0.5000 0.5233 0.7615
Y ×4 at 0.5000 0.8274 0.7433
Sn ×4 at 0.0000 0.7944 0.4505
Sn ×4 at 0.0000 0.9027 0.8898
Sn ×4 at 0.5000 0.9524 0.5980
Sn ×4 at 0.0000 0.7908 0.0242
Sn ×4 at 0.0000 0.6199 0.7669
Rh ×4 at 0.5000 0.6065 0.0175
Rh ×4 at 0.0000 0.7230 0.7356
Rh ×4 at 0.5000 0.9491 0.9808
Volume 203.4 Å³ per formula unit, formation energy -8.08 eV per formula unit

---

YRhSn
Space group P-62m (No. 189), 9 atoms in the conventional cell
Cell: a = 7.548 Å, c = 3.717 Å
Y ×3 at 0.4039 0.0000 0.0000
Sn ×3 at 0.7363 0.0000 0.5000
Rh ×2 at 0.3333 0.6667 0.5000
Rh ×1 at 0.0000 0.0000 0.0000
Volume 61.1 Å³ per formula unit, formation energy -2.96 eV per formula unit
Same arrangement of atoms: GdPdCd, YRhIn, YPdPb, YbRhSn